Mixtures of solids and their lowest-energy products at 0 K (computed, from a machine-learned potential)

NaBr + RhBr3: no products of lower energy found
FeI2 + SnI2: no products of lower energy found
3 NiBr2 + 2 Ce = 3 Ni + 2 CeBr3   -11.54 ± 0.2 eV
Ac2O3 + Rb2O: no products of lower energy found
Y2S3 + SnS: no products of lower energy found
BaI2 + Hg2I2: no products of lower energy found